Relaxed crystal structure (calculated, ±0.03 eV per atom)

### BiVO4
Space group Pbcn (No. 60), 24 atoms in the conventional cell
Cell: a = 5.039 Å, b = 11.907 Å, c = 5.308 Å
V ×4 at 0.0000 0.6070 0.2500; neighbours 4 O at 1.66–1.81 Å
Bi ×4 at 0.0000 0.8907 0.2500; neighbours 8 O at 2.27–2.69 Å
O ×8 at 0.2412 0.9668 0.5818; neighbours 1 V at 1.81 Å, 2 Bi at 2.27–2.32 Å
O ×8 at 0.6425 0.8071 0.5433; neighbours 1 V at 1.66 Å, 2 Bi at 2.58–2.69 Å
Volume 79.6 Å³ per formula unit, formation energy -11.71 eV per formula unit

Relaxed crystal structure (±0.03 eV/atom)

### Pb4Mn9O20
Space group Pnma (No. 62), 132 atoms in the conventional cell
Cell: a = 13.902 Å, b = 11.148 Å, c = 9.933 Å
Mn ×4 at 0.8248 0.2500 0.3327
Mn ×8 at 0.3213 0.1171 0.4146
Mn ×8 at 0.1648 0.8837 0.4202
Mn ×4 at 0.1702 0.7500 0.1682
Mn ×8 at 0.6706 0.0106 0.3263
Mn ×4 at 0.5000 0.5000 0.5000
Pb ×4 at 0.4454 0.7500 0.7839
Pb ×4 at 0.6076 0.2500 0.5785
Pb ×8 at 0.5762 0.4329 0.8615
O ×8 at 0.6012 0.8770 0.4213
O ×8 at 0.5811 0.1194 0.4044
O ×8 at 0.4101 0.0009 0.3554
O ×4 at 0.0976 0.7500 0.3334
O ×8 at 0.0848 0.9956 0.3475
O ×4 at 0.8948 0.2500 0.1697
O ×8 at 0.4043 0.1307 0.0832
O ×4 at 0.7595 0.2500 0.5018
O ×4 at 0.7436 0.7500 0.4964
O ×8 at 0.2493 0.3687 0.2558
O ×8 at 0.7556 0.9978 0.4998
O ×8 at 0.7384 0.8783 0.2442
Volume 384.9 Å³ per formula unit, formation energy -1.773 eV/atom